Crystal structures (calculated, from a machine-learned potential, ±5 kJ/mol per atom)

LiMg2OsH7
Space group P6_3/mmc (No. 194), 22 atoms in the conventional cell
Cell: a = 4.667 Å, c = 10.625 Å
Li ×2 at 0.0000 0.0000 0.7500; neighbours 6 H at 2.12 Å
Mg ×4 at 0.6667 0.3333 0.5766; neighbours 10 H at 1.84–2.34 Å
H ×2 at 0.6667 0.3333 0.7500; neighbours 2 Mg at 1.84 Å
H ×12 at 0.3337 0.1669 0.0963; neighbours 1 Os at 1.69 Å, 1 Li at 2.12 Å, 3 Mg at 2.28–2.34 Å
Os ×2 at 0.0000 0.0000 0.5000; neighbours 6 H at 1.69 Å
Volume 100.2 Å³ per formula unit, formation energy -387 kJ/mol
Same arrangement of atoms: LiMg2RuH7

---

Li5MnHO4
Space group Pnma (No. 62), 88 atoms in the conventional cell
Cell: a = 8.844 Å, b = 8.981 Å, c = 10.486 Å
Li ×8 at 0.9818 0.0783 0.6996; neighbours 4 O at 1.90–2.19 Å
Li ×8 at 0.0670 0.5678 0.9336; neighbours 4 O at 1.93–2.11 Å
Li ×4 at 0.0684 0.2500 0.9204; neighbours 5 O at 1.93–2.41 Å
Li ×4 at 0.1164 0.7500 0.4786; neighbours 5 O at 1.88–2.21 Å
Li ×8 at 0.1028 0.0710 0.4914; neighbours 4 O at 1.92–2.02 Å
Li ×8 at 0.2028 0.0852 0.1020; neighbours 4 O at 1.89–2.26 Å
Mn ×4 at 0.0188 0.7500 0.7228; neighbours 3 O at 1.94 Å
Mn ×4 at 0.2158 0.7500 0.1488; neighbours 3 O at 1.93–1.97 Å
H ×8 at 0.2235 0.0411 0.8079; neighbours 1 O at 0.96 Å
O ×4 at 0.0591 0.2500 0.1047; neighbours 5 Li at 1.93–2.02 Å, 1 Mn at 1.94 Å
O ×8 at 0.0809 0.9175 0.6173; neighbours 5 Li at 1.90–2.12 Å, 1 Mn at 1.95 Å
O ×8 at 0.0760 0.9178 0.1206; neighbours 5 Li at 1.89–2.02 Å, 1 Mn at 1.97 Å
O ×4 at 0.0715 0.2500 0.6058; neighbours 5 Li at 1.88–2.02 Å, 1 Mn at 1.93 Å
O ×8 at 0.2401 0.5612 0.3928; neighbours 1 H at 0.96 Å, 6 Li at 1.99–2.41 Å
Volume 104.1 Å³ per formula unit, formation energy -1992 kJ/mol

---

LiMnHP3O10
Space group Pca2_1 (No. 29), 64 atoms in the conventional cell
Cell: a = 12.263 Å, b = 4.873 Å, c = 13.542 Å
Li ×4 at 0.2663 0.6135 0.9509; neighbours 3 O at 1.87–2.13 Å
Mn ×4 at 0.1285 0.4972 0.2550; neighbours 6 O at 1.86–2.25 Å
P ×4 at 0.1195 0.7521 0.7711; neighbours 4 O at 1.48–1.60 Å
P ×4 at 0.0528 0.9997 0.3900; neighbours 4 O at 1.51–1.57 Å
P ×4 at 0.2814 0.9992 0.6360; neighbours 4 O at 1.49–1.62 Å
H ×4 at 0.1047 0.0162 0.5365; neighbours 1 O at 0.98 Å
O ×4 at 0.0660 0.9527 0.8510; neighbours 2 P at 1.57–1.60 Å
O ×4 at 0.9669 0.4034 0.2192; neighbours 1 P at 1.48 Å, 1 Mn at 2.09 Å
O ×4 at 0.0372 0.0615 0.5014; neighbours 1 H at 0.98 Å, 1 P at 1.55 Å
O ×4 at 0.1720 0.9735 0.7017; neighbours 2 P at 1.57–1.62 Å
O ×4 at 0.0842 0.7022 0.3767; neighbours 1 P at 1.51 Å, 1 Mn at 2.00 Å, 1 Li at 2.13 Å
O ×4 at 0.2076 0.5944 0.8218; neighbours 1 P at 1.49 Å, 1 Li at 1.89 Å, 1 Mn at 2.25 Å
O ×4 at 0.1308 0.8201 0.1817; neighbours 1 P at 1.52 Å, 1 Mn at 1.86 Å
O ×4 at 0.1335 0.1919 0.3426; neighbours 1 P at 1.51 Å, 1 Mn at 1.90 Å
O ×4 at 0.2462 0.9174 0.5346; neighbours 1 P at 1.49 Å, 1 Li at 1.87 Å
O ×4 at 0.1892 0.3014 0.1443; neighbours 1 P at 1.52 Å, 1 Mn at 1.93 Å
Volume 202.3 Å³ per formula unit, formation energy -3542 kJ/mol